YLPS2O12, L = Ti, Zr and Hf, space group Cc (No. 9) (calculated, machine-learned potential, ±3 kJ/mol per atom)

| compound | a (Å) | b (Å) | c (Å) | β (°) | volume per formula unit (Å³) | L–O distance (Å) | energy of formation (kJ/mol) |
| --- | --- | --- | --- | --- | --- | --- | --- |
| YTiPS2O12 | 15.102 | 8.694 | 22.677 | 90.5 | 248.1 | 1.80 | -4028 |
| YZrPS2O12 | 15.634 | 9.019 | 22.951 | 90.2 | 269.7 | 1.97 | -4240 |
| YHfPS2O12 | 15.582 | 8.999 | 22.920 | 90.2 | 267.8 | 1.96 | -4265 |


YPtM, M = Si, Ge and Sn, space group Pnma (No. 62) (±5 kJ/mol per atom)

| compound | a (Å) | b (Å) | c (Å) | M–Pt distance (Å) | formation energy (kJ/mol) |
| --- | --- | --- | --- | --- | --- |
| YPtSi | 6.948 | 4.255 | 7.402 | 2.48 | -354 |
| YPtGe | 6.961 | 4.327 | 7.523 | 2.52 | -348 |
| YPtSn | 7.124 | 4.510 | 7.905 | 2.65 | -341 |


Yb2AuJ, J = As, Sb and Bi, space group Fm-3m (No. 225) (±1.2 kcal/mol per atom)

| compound | a (Å) | volume per formula unit (Å³) | J–Yb distance (Å) | energy of formation (kcal/mol) |
| --- | --- | --- | --- | --- |
| Yb2AuAs | 7.163 | 91.9 | 3.10 | -90 |
| Yb2AuSb | 7.411 | 101.8 | 3.21 | -85 |
| Yb2AuBi | 7.502 | 105.6 | 3.25 | -78 |